Crystal structure (computed, machine-learned potential, ±1.2 kcal/mol per atom)

### Ta2H15N6Cl7
Space group Cc (No. 9), 120 atoms in the conventional cell
Cell: a = 11.036 Å, b = 19.978 Å, c = 6.893 Å, β = 92.55 °
Ta ×4 at 0.0081 0.9724 0.9941; neighbours 5 N at 2.00–2.46 Å, 2 Cl at 2.36–2.47 Å
Ta ×4 at 0.9948 0.8391 0.2515; neighbours 2 N at 1.91–1.93 Å, 4 Cl at 2.37–2.52 Å
H ×4 at 0.6885 0.6055 0.2359; neighbours 1 N at 1.03 Å
H ×4 at 0.7440 0.6761 0.1404; neighbours 1 N at 1.02 Å
H ×4 at 0.7382 0.6669 0.3811; neighbours 1 N at 1.02 Å
H ×4 at 0.8373 0.6211 0.2588; neighbours 1 N at 1.04 Å
H ×4 at 0.8959 0.6052 0.7544; neighbours 1 N at 1.02 Å
H ×4 at 0.0035 0.9071 0.6585; neighbours 1 N at 1.02 Å
H ×4 at 0.9830 0.8403 0.8670; neighbours 1 N at 1.02 Å
H ×4 at 0.1282 0.9372 0.3307; neighbours 1 N at 1.03 Å
H ×4 at 0.9886 0.5885 0.9480; neighbours 1 N at 1.03 Å
H ×4 at 0.9898 0.5390 0.7537; neighbours 1 N at 1.04 Å
H ×4 at 0.0446 0.6178 0.7412; neighbours 1 N at 1.02 Å
H ×4 at 0.1507 0.6261 0.2658; neighbours 1 N at 1.04 Å
H ×4 at 0.2719 0.6435 0.1366; neighbours 1 N at 1.02 Å
H ×4 at 0.2233 0.7008 0.2887; neighbours 1 N at 1.02 Å
H ×4 at 0.2884 0.6296 0.3751; neighbours 1 N at 1.02 Å
N ×4 at 0.7518 0.6430 0.2530; neighbours 4 H at 1.02–1.04 Å
N ×4 at 0.0158 0.9544 0.7098; neighbours 1 H at 1.02 Å, 2 Ta at 2.00–2.09 Å
N ×4 at 0.0358 0.9297 0.3278; neighbours 1 H at 1.03 Å, 3 Ta at 1.93–2.46 Å
N ×4 at 0.9895 0.8695 0.9880; neighbours 1 H at 1.02 Å, 2 Ta at 1.91–2.07 Å
N ×4 at 0.9800 0.5882 0.7981; neighbours 4 H at 1.02–1.04 Å
N ×4 at 0.2340 0.6505 0.2676; neighbours 4 H at 1.02–1.04 Å
Cl ×4 at 0.7179 0.6829 0.7705; neighbours 1 Ta at 2.50 Å
Cl ×4 at 0.9992 0.5660 0.2619
Cl ×4 at 0.0005 0.7802 0.5750; neighbours 1 Ta at 2.52 Å
Cl ×4 at 0.9875 0.7267 0.1030; neighbours 1 Ta at 2.47 Å
Cl ×4 at 0.2312 0.9743 0.0355; neighbours 1 Ta at 2.47 Å
Cl ×4 at 0.2819 0.6576 0.7866; neighbours 1 Ta at 2.37 Å
Cl ×4 at 0.7957 0.9881 0.9919; neighbours 1 Ta at 2.36 Å
Volume 379.6 Å³ per formula unit, formation energy -522 kcal/mol